# MnFe2Al polymorphs (calculated, ±0.6 kcal/mol)

a) Fm-3m, 46.3 Å³ per formula unit, energy above the lowest 0.5 kcal/mol
   Mn: 8 Fe at 2.47 Å, 6 Al at 2.85 Å
   Al: 8 Fe at 2.47 Å, 6 Mn at 2.85 Å
   Fe: 4 Al at 2.47 Å, 4 Mn at 2.47 Å, 6 Fe at 2.85 Å

b) F-43m, 50.1 Å³ per formula unit, energy above the lowest 0.0 kcal/mol
   Mn: 10 Fe at 2.53–2.93 Å, 4 Al at 2.53 Å
   Al: 10 Fe at 2.53–2.93 Å, 4 Mn at 2.53 Å
   Fe: 4 Al at 2.53 Å, 4 Fe at 2.53 Å, 6 Mn at 2.93 Å
   Fe: 4 Fe at 2.53 Å, 4 Mn at 2.53 Å, 6 Al at 2.93 Å

# Isostructural X3AlFeS7, X = La, Ce, Pr, Nd, Sm, Tb and Dy, P6_3 (No. 173) (±0.03 eV per atom)

compound,a (Å),c (Å),energy of formation (eV per formula unit)
La3AlFeS7,10.188,5.939,-23.55
Ce3AlFeS7,10.044,5.942,-23.25
Pr3AlFeS7,9.962,5.942,-22.90
Nd3AlFeS7,9.869,6.001,-22.84
Sm3AlFeS7,9.755,6.048,-22.55
Tb3AlFeS7,9.587,6.080,-22.45
Dy3AlFeS7,9.584,6.065,-22.58